Relaxed crystal structures (calculated, ±0.05 eV per atom)

Li4V7O12
Space group P2_1 (No. 4), 46 atoms in the conventional cell
Cell: a = 4.961 Å, b = 8.643 Å, c = 9.714 Å, β = 100.28 °
Li ×2 at 0.5102 0.0810 0.2605; neighbours 6 O at 1.99–2.22 Å
Li ×2 at 0.0032 0.4121 0.7433; neighbours 6 O at 2.01–2.11 Å
Li ×2 at 0.2552 0.4184 0.4979; neighbours 6 O at 2.03–2.11 Å
Li ×2 at 0.4934 0.4193 0.2576; neighbours 6 O at 2.01–2.21 Å
V ×2 at 0.7872 0.0812 0.9971; neighbours 6 O at 2.00–2.10 Å, 2 V at 2.54–2.63 Å
V ×2 at 0.7593 0.2449 0.5088; neighbours 6 O at 1.96–2.06 Å, 3 V at 2.83–2.86 Å
V ×2 at 0.2441 0.0757 0.5011; neighbours 6 O at 1.96–2.07 Å, 2 V at 2.83–2.86 Å
V ×2 at 0.0030 0.2576 0.2593; neighbours 6 O at 1.95–2.08 Å
V ×2 at 0.2416 0.2374 0.9977; neighbours 6 O at 2.01–2.10 Å, 2 V at 2.58–2.63 Å
V ×2 at 0.7635 0.4394 0.0038; neighbours 6 O at 1.99–2.10 Å, 2 V at 2.54–2.58 Å
V ×2 at 0.4942 0.2514 0.7461; neighbours 6 O at 1.99–2.10 Å, 1 V at 2.85 Å
O ×2 at 0.8845 0.0883 0.3755; neighbours 3 V at 1.98–2.04 Å, 3 Li at 1.99–2.11 Å
O ×2 at 0.1350 0.0896 0.1381; neighbours 4 V at 2.00–2.05 Å, 2 Li at 2.02–2.11 Å
O ×2 at 0.8647 0.2633 0.8821; neighbours 4 V at 2.01–2.07 Å, 1 Li at 2.07 Å
O ×2 at 0.1289 0.2471 0.6201; neighbours 3 V at 1.96–2.02 Å, 2 Li at 2.03–2.06 Å
O ×2 at 0.4021 0.0871 0.8772; neighbours 4 V at 2.00–2.05 Å, 1 Li at 2.08 Å
O ×2 at 0.6061 0.0893 0.6202; neighbours 3 V at 1.96–2.00 Å, 2 Li at 2.01–2.06 Å
O ×2 at 0.3769 0.2425 0.3843; neighbours 3 V at 2.02–2.06 Å, 3 Li at 2.03–2.11 Å
O ×2 at 0.8662 0.4048 0.3831; neighbours 3 V at 1.95–1.99 Å, 2 Li at 2.03–2.05 Å
O ×2 at 0.1280 0.4069 0.1251; neighbours 4 V at 1.99–2.06 Å, 1 Li at 2.03 Å
O ×2 at 0.6389 0.2523 0.1151; neighbours 4 V at 2.08–2.10 Å, 2 Li at 2.21 Å
O ×2 at 0.3768 0.4149 0.8836; neighbours 4 V at 2.07–2.10 Å, 2 Li at 2.10–2.15 Å
O ×2 at 0.6252 0.4107 0.6263; neighbours 3 V at 1.99–2.07 Å, 3 Li at 2.01–2.03 Å
Volume 204.9 Å³ per formula unit, formation energy -56.89 eV per formula unit

Sb
Space group C222_1 (No. 20), 28 atoms in the conventional cell
Cell: a = 6.704 Å, b = 19.346 Å, c = 6.461 Å
Sb ×4 at 0.5000 0.7942 0.7500; neighbours 4 Sb at 2.92–3.04 Å
Sb ×8 at 0.2122 0.0205 0.2156; neighbours 3 Sb at 2.88–2.90 Å
Sb ×8 at 0.1107 0.8204 0.9791; neighbours 5 Sb at 2.91–3.31 Å
Sb ×8 at 0.7056 0.8801 0.1546; neighbours 4 Sb at 2.89–3.16 Å
Volume 29.9 Å³ per formula unit, formation energy 0.10 eV per formula unit

LiVH2P2O8
Space group Cc (No. 9), 112 atoms in the conventional cell
Cell: a = 9.902 Å, b = 15.858 Å, c = 8.544 Å, β = 121.69 °
Li ×4 at 0.5651 0.3174 0.6607; neighbours 5 O at 2.02–2.31 Å
Li ×4 at 0.0922 0.3053 0.6872; neighbours 5 O at 2.02–2.34 Å
V ×4 at 0.9707 0.3932 0.9559; neighbours 6 O at 1.92–2.07 Å
V ×4 at 0.9964 0.1432 0.4845; neighbours 6 O at 1.96–2.07 Å
P ×4 at 0.1455 0.0017 0.8332; neighbours 4 O at 1.52–1.56 Å
P ×4 at 0.8139 0.2236 0.7010; neighbours 4 O at 1.51–1.59 Å
P ×4 at 0.3774 0.1850 0.7494; neighbours 4 O at 1.50–1.58 Å
P ×4 at 0.1712 0.4698 0.7861; neighbours 4 O at 1.50–1.57 Å
H ×4 at 0.4130 0.0801 0.9259; neighbours 1 O at 0.99 Å
H ×4 at 0.7474 0.4601 0.6163; neighbours 1 O at 0.98 Å
H ×4 at 0.8251 0.1179 0.8770; neighbours 1 O at 0.98 Å
H ×4 at 0.3618 0.4936 0.5536; neighbours 1 O at 0.99 Å
O ×4 at 0.5770 0.4172 0.8437; neighbours 1 P at 1.53 Å, 1 V at 2.00 Å, 1 Li at 2.18 Å
O ×4 at 0.1742 0.0615 0.9920; neighbours 1 H at 0.98 Å, 1 P at 1.56 Å
O ×4 at 0.0268 0.0471 0.6569; neighbours 1 P at 1.52 Å, 1 V at 2.03 Å
O ×4 at 0.2000 0.1997 0.6677; neighbours 1 P at 1.53 Å, 1 V at 2.00 Å, 1 Li at 2.04 Å
O ×4 at 0.8022 0.4879 0.8413; neighbours 1 P at 1.53 Å, 1 V at 2.07 Å
O ×4 at 0.8888 0.1662 0.8802; neighbours 1 H at 0.98 Å, 1 P at 1.59 Å, 1 Li at 2.11 Å
O ×4 at 0.8144 0.3127 0.7702; neighbours 1 P at 1.53 Å, 1 V at 1.99 Å, 1 Li at 2.13 Å
O ×4 at 0.4513 0.1386 0.9405; neighbours 1 H at 0.99 Å, 1 P at 1.58 Å, 1 Li at 2.02 Å
O ×4 at 0.4664 0.2681 0.7962; neighbours 1 P at 1.52 Å, 1 Li at 2.02 Å, 1 V at 2.04 Å
O ×4 at 0.4039 0.1294 0.6259; neighbours 1 P at 1.50 Å, 1 V at 1.92 Å
O ×4 at 0.9178 0.2182 0.6191; neighbours 1 P at 1.52 Å, 1 Li at 2.04 Å, 1 V at 2.07 Å
O ×4 at 0.0286 0.4307 0.7795; neighbours 1 P at 1.52 Å, 1 V at 1.96 Å, 1 Li at 2.34 Å
O ×4 at 0.7668 0.0335 0.9496; neighbours 1 H at 0.99 Å, 1 P at 1.57 Å
O ×4 at 0.6232 0.0226 0.6195; neighbours 1 P at 1.50 Å, 1 V at 1.95 Å
O ×4 at 0.6423 0.1993 0.5687; neighbours 1 P at 1.51 Å, 1 V at 2.06 Å, 1 Li at 2.31 Å
O ×4 at 0.2799 0.3955 0.8111; neighbours 1 P at 1.53 Å, 1 V at 1.96 Å, 1 Li at 2.13 Å
Volume 142.7 Å³ per formula unit, formation energy -32.07 eV per formula unit

NaCeC2O6
Space group Pmc2_1 (No. 26), 20 atoms in the conventional cell
Cell: a = 5.112 Å, b = 6.361 Å, c = 7.100 Å
Na ×2 at 0.0000 0.4790 0.0293; neighbours 7 O at 2.30–2.54 Å
Ce ×2 at 0.5000 0.1338 0.3268; neighbours 10 O at 2.49–2.63 Å
C ×2 at 0.5000 0.5864 0.2447; neighbours 3 O at 1.28–1.29 Å
C ×2 at 0.0000 0.0336 0.9971; neighbours 3 O at 1.28 Å
O ×2 at 0.0000 0.1439 0.4120; neighbours 1 C at 1.28 Å, 1 Na at 2.54 Å, 2 Ce at 2.63 Å
O ×4 at 0.2867 0.4904 0.2814; neighbours 1 C at 1.28 Å, 2 Na at 2.30–2.31 Å, 1 Ce at 2.54 Å
O ×4 at 0.2201 0.1223 0.0334; neighbours 1 C at 1.28 Å, 2 Ce at 2.53–2.62 Å, 1 Na at 2.53 Å
O ×2 at 0.5000 0.2302 0.6664; neighbours 1 C at 1.29 Å, 2 Ce at 2.49–2.58 Å
Volume 115.4 Å³ per formula unit, formation energy -23.83 eV per formula unit


Relaxed crystal structure (±0.03 eV/atom)

EuGeO3
Space group Pm-3m (No. 221), 5 atoms in the conventional cell
Cell: a = 3.790 Å
Eu ×1; neighbours 12 O at 2.68 Å
Ge ×1; neighbours 6 O at 1.90 Å
O ×3; neighbours 2 Ge at 1.90 Å, 4 Eu at 2.68 Å
Volume 54.4 Å³ per formula unit, formation energy -2.579 eV/atom
Same arrangement of atoms: KCoF3, LiLaO3, RbPdF3, LiBaO3